## Relaxed crystal structure (calculated, machine-learned potential, ±0.7 kcal/mol per atom)

Na4CaNbSi2PO12
Space group Cc (No. 9), 84 atoms in the conventional cell
Cell: a = 15.106 Å, b = 9.182 Å, c = 8.869 Å, β = 124.36 °
Na ×4 at 0.1724 0.8960 0.6298; neighbours 7 O at 2.29–2.75 Å
Na ×4 at 0.0271 0.3953 0.2098; neighbours 8 O at 2.31–2.98 Å
Na ×4 at 0.3230 0.4291 0.8856; neighbours 7 O at 2.36–2.95 Å
Na ×4 at 0.2739 0.2663 0.5245; neighbours 5 O at 2.28–2.58 Å
Ca ×4 at 0.4021 0.2720 0.3303; neighbours 7 O at 2.17–2.98 Å
Nb ×4 at 0.1004 0.2543 0.6605; neighbours 6 O at 1.93–2.17 Å
Si ×4 at 0.0045 0.0462 0.2606; neighbours 4 O at 1.58–1.68 Å
Si ×4 at 0.1465 0.5730 0.5357; neighbours 4 O at 1.56–1.69 Å
P ×4 at 0.3382 0.0913 0.9593; neighbours 4 O at 1.49–1.60 Å
O ×4 at 0.3067 0.1344 0.0850; neighbours 1 P at 1.49 Å, 1 Ca at 2.21 Å, 1 Na at 2.29 Å
O ×4 at 0.3849 0.5038 0.1920; neighbours 1 Si at 1.60 Å, 1 Ca at 2.40 Å, 3 Na at 2.42–2.58 Å
O ×4 at 0.5247 0.1041 0.4456; neighbours 1 Si at 1.56 Å, 1 Ca at 2.17 Å, 2 Na at 2.32–2.85 Å
O ×4 at 0.1639 0.3846 0.8685; neighbours 1 Si at 1.69 Å, 1 Nb at 1.94 Å, 2 Na at 2.36–2.66 Å
O ×4 at 0.0701 0.1097 0.7871; neighbours 1 Si at 1.68 Å, 1 Nb at 1.95 Å, 1 Na at 2.52 Å, 1 Ca at 2.98 Å
O ×4 at 0.9528 0.3383 0.5314; neighbours 1 P at 1.60 Å, 1 Nb at 2.00 Å, 2 Na at 2.78–2.95 Å
O ×4 at 0.2293 0.3530 0.2300; neighbours 1 Si at 1.60 Å, 1 Ca at 2.35 Å, 4 Na at 2.39–2.98 Å
O ×4 at 0.5136 0.3475 0.6297; neighbours 1 Si at 1.58 Å, 1 Ca at 2.31 Å, 2 Na at 2.31–2.44 Å
O ×4 at 0.3400 0.0725 0.4426; neighbours 1 P at 1.51 Å, 3 Na at 2.35–2.50 Å, 1 Ca at 2.51 Å
O ×4 at 0.2586 0.1656 0.7709; neighbours 1 P at 1.56 Å, 1 Nb at 2.17 Å, 3 Na at 2.50–2.75 Å
O ×4 at 0.0637 0.1181 0.4677; neighbours 1 Si at 1.66 Å, 1 Nb at 1.93 Å, 1 Na at 2.50 Å
O ×4 at 0.1535 0.3903 0.5532; neighbours 1 Si at 1.68 Å, 1 Nb at 1.99 Å, 3 Na at 2.28–2.62 Å
Volume 253.9 Å³ per formula unit, formation energy −1341 kcal/mol

* * *

## Relaxed crystal structures (±0.05 eV/atom)

### Rb3Cd
Space group Pm-3m (No. 221), 4 atoms in the conventional cell
Cell: a = 6.166 Å
Rb ×3; neighbours 8 Rb at 4.36 Å, 4 Cd at 4.36 Å
Cd ×1; neighbours 12 Rb at 4.36 Å
Volume 234.4 Å³ per formula unit, formation energy 0.109 eV/atom

### Pr2Te2O7
Space group Cc (No. 9), 44 atoms in the conventional cell
Cell: a = 10.756 Å, b = 10.967 Å, c = 7.779 Å, β = 132.26 °
Pr ×4; neighbours 8 O at 2.32–3.05 Å
Pr ×4; neighbours 8 O at 2.34–2.89 Å
Te ×4; neighbours 3 O at 1.89–1.92 Å
Te ×4; neighbours 3 O at 1.88–1.91 Å
O ×4; neighbours 1 Te at 1.89 Å, 2 Pr at 2.50–2.89 Å
O ×4; neighbours 1 Te at 1.92 Å, 2 Pr at 2.41–2.64 Å
O ×4; neighbours 1 Te at 1.91 Å, 2 Pr at 2.34 Å
O ×4; neighbours 1 Te at 1.89 Å, 2 Pr at 2.57–2.70 Å
O ×4; neighbours 1 Te at 1.88 Å, 2 Pr at 2.39–3.05 Å
O ×4; neighbours 4 Pr at 2.32–2.49 Å
O ×4; neighbours 1 Te at 1.90 Å, 2 Pr at 2.40–2.81 Å
Volume 169.8 Å³ per formula unit, formation energy -2.372 eV/atom